Relaxed crystal structure (calculated, from a machine-learned potential, ±0.05 eV per atom)

FeH12C5NCl2O5
Space group P2_1/c (No. 14), 104 atoms in the conventional cell
Cell: a = 8.159 Å, b = 8.485 Å, c = 17.220 Å, β = 90.41 °
Fe ×4 at 0.9223 0.2509 0.0929
H ×4 at 0.5812 0.2074 0.8389
H ×4 at 0.5807 0.4743 0.7980
H ×4 at 0.6776 0.4503 0.8901
H ×4 at 0.4737 0.5266 0.8842
H ×4 at 0.4313 0.1111 0.9450
H ×4 at 0.3812 0.3079 0.9719
H ×4 at 0.5894 0.2424 0.9757
H ×4 at 0.2993 0.1464 0.8220
H ×4 at 0.3657 0.2992 0.7581
H ×4 at 0.2507 0.3478 0.8418
H ×4 at 0.7767 0.1210 0.7579
H ×4 at 0.7875 0.0267 0.8330
C ×4 at 0.5617 0.4456 0.8587
C ×4 at 0.4729 0.2330 0.9452
C ×4 at 0.3414 0.2676 0.8180
C ×4 at 0.0864 0.4673 0.9937
C ×4 at 0.9434 0.0308 0.9677
N ×4 at 0.4955 0.2833 0.8636
Cl ×4 at 0.6830 0.1648 0.1422
Cl ×4 at 0.0368 0.3564 0.1997
O ×4 at 0.1199 0.3403 0.0263
O ×4 at 0.8202 0.4520 0.0483
O ×4 at 0.8636 0.1519 0.9818
O ×4 at 0.0581 0.0479 0.0944
O ×4 at 0.7090 0.0760 0.7981
Volume 298.0 Å³ per formula unit, formation energy -18.36 eV per formula unit